# Crystal structures (computed, ±0.05 eV per atom)

### Cu5Mn2H2P4O18
Space group P-1 (No. 2), 31 atoms in the conventional cell
Cell: a = 5.337 Å, b = 7.521 Å, c = 8.806 Å, α = 108.51 °, β = 95.86 °, γ = 101.35 °
Mn ×2 at 0.4516 0.7119 0.0209
Cu ×1 at 0.0000 0.0000 0.0000
Cu ×2 at 0.2695 0.1032 0.5000
Cu ×2 at 0.2429 0.4734 0.3898
P ×2 at 0.9976 0.2870 0.8010
P ×2 at 0.3405 0.8426 0.7336
H ×2 at 0.3429 0.4373 0.6620
O ×2 at 0.3924 0.3786 0.5580
O ×2 at 0.1789 0.5850 0.2228
O ×2 at 0.4691 0.9515 0.6298
O ×2 at 0.1151 0.8068 0.0791
O ×2 at 0.2789 0.4051 0.8743
O ×2 at 0.4667 0.2508 0.1972
O ×2 at 0.9955 0.8695 0.3607
O ×2 at 0.2748 0.0008 0.8753
O ×2 at 0.0975 0.6900 0.6322
Volume 323.5 Å³ per formula unit, formation energy -58.70 eV per formula unit

### Cu4MnH14S2O18
Space group P1 (No. 1), 78 atoms in the conventional cell
Cell: a = 5.997 Å, b = 11.180 Å, c = 11.544 Å, α = 100.17 °, β = 104.87 °, γ = 90.19 °
Mn: neighbours 6 O at 2.12–2.23 Å
Cu: neighbours 5 to 6 O at 1.90–2.43 Å
H: neighbours 1 O at 0.96–0.99 Å
S: neighbours 4 O at 1.46–1.49 Å
O: neighbours 0 to 2 H at 0.96–0.99 Å, 0 to 1 Mn at 2.12–2.23 Å, 0 to 1 S at 1.46–1.49 Å, 0 to 3 Cu at 1.90–2.43 Å
Volume 367.7 Å³ per formula unit, formation energy -48.15 eV per formula unit

### Cu3Mo2H2O10
Space group P2_1/c (No. 14), 34 atoms in the conventional cell
Cell: a = 5.390 Å, b = 13.985 Å, c = 7.159 Å, β = 129.51 °
Cu ×2 at 0.0000 0.5000 0.5000
Cu ×4 at 0.3773 0.5938 0.0141
Mo ×4 at 0.5812 0.6543 0.6254
H ×4 at 0.9149 0.5671 0.1270
O ×4 at 0.5438 0.7227 0.0641
O ×4 at 0.5569 0.5914 0.4041
O ×4 at 0.9619 0.6298 0.9124
O ×4 at 0.2690 0.6129 0.6254
O ×4 at 0.7913 0.5305 0.1587
Volume 208.2 Å³ per formula unit, formation energy -24.27 eV per formula unit

### Cu3MoH4O8
Space group Pnnm (No. 58), 64 atoms in the conventional cell
Cell: a = 8.424 Å, b = 12.579 Å, c = 6.057 Å
Cu ×8 at 0.2323 0.6326 0.7504
Cu ×2 at 0.5000 0.5000 0.5000
Cu ×2 at 0.5000 0.5000 0.0000
Mo ×4 at 0.3761 0.8687 0.0000
H ×4 at 0.1394 0.4888 0.0000
H ×4 at 0.3410 0.7663 0.5000
H ×8 at 0.5376 0.6635 0.7410
O ×4 at 0.2284 0.5371 0.0000
O ×4 at 0.2430 0.7262 0.5000
O ×8 at 0.4708 0.6010 0.7493
O ×4 at 0.2294 0.7689 0.0000
O ×8 at 0.4925 0.8569 0.7587
O ×4 at 0.2782 0.9934 0.0000
Volume 160.5 Å³ per formula unit, formation energy -19.60 eV per formula unit